Crystal structures (computed, machine-learned potential, ±1.2 kcal/mol per atom)

CsNaSi2O5
Space group Pna2_1 (No. 33), 72 atoms in the conventional cell
Cell: a = 16.963 Å, b = 4.895 Å, c = 13.335 Å
Cs ×4 at 0.7664 0.2381 0.5060; neighbours 13 O at 3.00–3.96 Å
Cs ×4 at 0.0168 0.2530 0.6415; neighbours 13 O at 3.03–3.97 Å
Na ×4 at 0.1537 0.7583 0.7352; neighbours 5 O at 2.24–2.85 Å
Na ×4 at 0.5964 0.2470 0.9119; neighbours 5 O at 2.24–2.85 Å
Si ×4 at 0.3559 0.7799 0.6881; neighbours 4 O at 1.56–1.65 Å
Si ×4 at 0.9750 0.7784 0.8636; neighbours 4 O at 1.57–1.65 Å
Si ×4 at 0.6057 0.7736 0.4589; neighbours 4 O at 1.56–1.65 Å
Si ×4 at 0.7248 0.7158 0.2835; neighbours 4 O at 1.57–1.65 Å
O ×4 at 0.4354 0.1975 0.3633; neighbours 1 Si at 1.57 Å, 3 Na at 2.30–2.85 Å, 3 Cs at 3.45–3.97 Å
O ×4 at 0.2852 0.5979 0.7404; neighbours 2 Si at 1.65 Å, 1 Na at 2.37 Å, 2 Cs at 3.55–3.74 Å
O ×4 at 0.4649 0.4078 0.9064; neighbours 2 Si at 1.65 Å, 1 Na at 2.37 Å, 2 Cs at 3.58–3.72 Å
O ×4 at 0.3128 0.2840 0.8964; neighbours 2 Si at 1.64 Å, 2 Cs at 3.07–3.24 Å
O ×4 at 0.5627 0.2779 0.2507; neighbours 2 Si at 1.64 Å, 2 Cs at 3.06–3.25 Å
O ×4 at 0.0819 0.4076 0.4352; neighbours 2 Si at 1.63 Å, 2 Cs at 3.06–3.35 Å
O ×4 at 0.3828 0.2753 0.0739; neighbours 1 Si at 1.56 Å, 1 Na at 2.24 Å, 4 Cs at 3.03–3.68 Å
O ×4 at 0.8321 0.4015 0.7119; neighbours 2 Si at 1.63 Å, 2 Cs at 3.07–3.35 Å
O ×4 at 0.1857 0.2024 0.7837; neighbours 1 Si at 1.57 Å, 3 Na at 2.30–2.85 Å, 3 Cs at 3.44–3.96 Å
O ×4 at 0.8675 0.7692 0.5732; neighbours 1 Si at 1.56 Å, 1 Na at 2.24 Å, 4 Cs at 3.00–3.69 Å
Volume 138.4 Å³ per formula unit, formation energy -599 kcal/mol

---

Hg2SeO4
Space group P2/c (No. 13), 14 atoms in the conventional cell
Cell: a = 6.343 Å, b = 4.575 Å, c = 8.432 Å, β = 91.38 °
Hg ×4 at 0.3092 0.0605 0.5209; neighbours 3 O at 2.19–2.66 Å, 1 Hg at 2.52 Å
Se ×2 at 0.0000 0.4519 0.7500; neighbours 4 O at 1.62–1.67 Å
O ×4 at 0.9963 0.7699 0.4071; neighbours 1 Se at 1.67 Å, 2 Hg at 2.19–2.56 Å
O ×4 at 0.7823 0.3618 0.2420; neighbours 1 Se at 1.62 Å, 1 Hg at 2.66 Å
Volume 122.3 Å³ per formula unit, formation energy -108 kcal/mol

---

Zr5Sb3
Space group P6_3/mcm (No. 193), 16 atoms in the conventional cell
Cell: a = 8.405 Å, c = 5.732 Å
Zr ×6 at 0.2518 0.0000 0.2500; neighbours 5 Sb at 2.87–3.09 Å, 10 Zr at 3.51–3.67 Å
Zr ×4 at 0.3333 0.6667 0.0000; neighbours 8 Zr at 2.87–3.51 Å, 6 Sb at 2.97 Å
Sb ×6 at 0.6116 0.0000 0.2500; neighbours 9 Zr at 2.87–3.09 Å
Volume 175.3 Å³ per formula unit, formation energy -152 kcal/mol

---

CsClO2
Space group Cmcm (No. 63), 16 atoms in the conventional cell
Cell: a = 6.527 Å, b = 6.515 Å, c = 8.318 Å
Cs ×4 at 0.5000 0.0000 0.5000; neighbours 8 O at 3.08–3.25 Å, 8 Cl at 3.70–4.03 Å
Cl ×4 at 0.5000 0.5296 0.2500; neighbours 2 O at 1.57 Å, 8 Cs at 3.70–4.03 Å
O ×8 at 0.8047 0.1699 0.2500; neighbours 1 Cl at 1.57 Å, 4 Cs at 3.08–3.25 Å
Volume 88.4 Å³ per formula unit, formation energy -78 kcal/mol

---

ErFeAl
Space group Amm2 (No. 38), 24 atoms in the conventional cell
Cell: a = 8.665 Å, b = 5.348 Å, c = 9.138 Å
Er ×4 at 0.6954 0.0000 0.6662; neighbours 5 Fe at 3.01–3.16 Å, 7 Al at 3.11–3.16 Å, 4 Er at 3.26–3.39 Å
Er ×4 at 0.8231 0.0000 0.3309; neighbours 5 Al at 3.02–3.18 Å, 7 Fe at 3.04–3.18 Å, 4 Er at 3.07–3.26 Å
Al ×4 at 0.7630 0.0000 0.0049; neighbours 4 Fe at 2.61–2.71 Å, 2 Al at 2.79 Å, 6 Er at 3.02–3.15 Å
Al ×4 at 0.5000 0.2460 0.4118; neighbours 2 Fe at 2.61–2.69 Å, 4 Al at 2.63–2.79 Å, 6 Er at 3.12–3.18 Å
Fe ×2 at 0.5000 0.0000 0.1657; neighbours 6 Al at 2.61–2.71 Å, 6 Er at 3.16–3.18 Å
Fe ×4 at 0.0000 0.7651 0.5884; neighbours 4 Fe at 2.51–2.84 Å, 2 Al at 2.61 Å, 6 Er at 3.01–3.08 Å
Fe ×2 at 0.0000 0.0000 0.8290; neighbours 4 Fe at 2.53–2.76 Å, 2 Al at 2.61 Å, 6 Er at 3.03–3.08 Å
Volume 52.9 Å³ per formula unit, formation energy -23 kcal/mol

---

Mn2In2Se5
Space group R-3m (No. 166), 27 atoms in the conventional cell
Cell: a = 4.002 Å, c = 48.605 Å
Mn ×6 at 0.3333 0.6667 0.3653; neighbours 6 Se at 2.67–2.78 Å
In ×6 at 0.0000 0.0000 0.5561; neighbours 4 Se at 2.49–2.62 Å
Se ×6 at 0.6667 0.3333 0.4691; neighbours 3 In at 2.62 Å
Se ×6 at 0.0000 0.0000 0.3927; neighbours 1 In at 2.49 Å, 3 Mn at 2.67 Å
Se ×3 at 0.6667 0.3333 0.3333; neighbours 6 Mn at 2.78 Å
Volume 224.8 Å³ per formula unit, formation energy -166 kcal/mol